Relaxed crystal structures (computed, from a machine-learned potential, ±1.2 kcal/mol per atom)

### Co2OF3
Space group P1 (No. 1), 30 atoms in the conventional cell
Cell: a = 4.615 Å, b = 5.541 Å, c = 13.123 Å, α = 78.74 °, β = 89.19 °, γ = 88.71 °
Co ×1 at 0.4572 0.5033 0.0164; neighbours 1 O at 1.74 Å, 5 F at 1.97–2.17 Å
Co ×1 at 0.5023 0.6943 0.4015; neighbours 4 F at 2.01 Å, 2 O at 2.05–2.10 Å
Co ×1 at 0.5192 0.2793 0.6023; neighbours 2 O at 1.80–2.02 Å, 4 F at 1.99–2.04 Å
Co ×1 at 0.4974 0.0980 0.1981; neighbours 2 O at 2.01–2.11 Å, 4 F at 2.02–2.04 Å
Co ×1 at 0.5478 0.9175 0.7979; neighbours 2 O at 1.75–2.01 Å, 4 F at 2.02–2.12 Å
Co ×1 at 0.0020 0.1940 0.3985; neighbours 6 F at 1.93–2.04 Å
Co ×1 at 0.9897 0.3974 0.8029; neighbours 5 F at 1.99–2.11 Å, 1 O at 1.99 Å
Co ×1 at 0.9737 0.6180 0.2033; neighbours 2 O at 1.75–2.02 Å, 4 F at 2.03–2.05 Å
Co ×1 at 0.0363 0.7812 0.5982; neighbours 2 O at 1.78–2.10 Å, 4 F at 2.01–2.04 Å
Co ×1 at 0.9835 0.0033 0.9914; neighbours 1 O at 1.95 Å, 5 F at 1.97–2.06 Å
O ×1 at 0.7939 0.0805 0.8568; neighbours 3 Co at 1.75–1.99 Å
O ×1 at 0.7096 0.9942 0.6528; neighbours 3 Co at 1.80–2.10 Å
O ×1 at 0.7034 0.7789 0.2587; neighbours 3 Co at 1.75–2.05 Å
O ×1 at 0.2838 0.4356 0.1373; neighbours 3 Co at 1.74–2.11 Å
O ×1 at 0.3031 0.5981 0.5479; neighbours 3 Co at 1.78–2.10 Å
F ×1 at 0.8025 0.2835 0.2585; neighbours 3 Co at 2.02 Å
F ×1 at 0.7904 0.6841 0.0587; neighbours 3 Co at 2.00–2.05 Å
F ×1 at 0.8138 0.8702 0.4630; neighbours 3 Co at 2.02–2.04 Å
F ×1 at 0.7950 0.4937 0.6635; neighbours 3 Co at 2.01–2.04 Å
F ×1 at 0.6941 0.1951 0.0564; neighbours 3 Co at 1.97–2.04 Å
F ×1 at 0.7028 0.3712 0.4623; neighbours 3 Co at 1.95–2.02 Å
F ×1 at 0.6872 0.5792 0.8690; neighbours 3 Co at 1.99–2.17 Å
F ×1 at 0.2991 0.2194 0.7376; neighbours 3 Co at 1.99–2.04 Å
F ×1 at 0.3014 0.8166 0.9364; neighbours 3 Co at 1.97–2.12 Å
F ×1 at 0.3053 0.0161 0.3392; neighbours 3 Co at 1.93–2.02 Å
F ×1 at 0.1877 0.9249 0.1332; neighbours 3 Co at 2.03–2.06 Å
F ×1 at 0.2051 0.3205 0.9387; neighbours 3 Co at 1.98–2.05 Å
F ×1 at 0.2072 0.1092 0.5380; neighbours 3 Co at 2.01–2.04 Å
F ×1 at 0.2074 0.7269 0.7438; neighbours 3 Co at 2.04–2.12 Å
F ×1 at 0.1981 0.5162 0.3376; neighbours 3 Co at 2.02–2.03 Å
Volume 65.8 Å³ per formula unit, formation energy -262 kcal/mol

### ScAg2Al
Space group Fm-3m (No. 225), 16 atoms in the conventional cell
Cell: a = 6.527 Å
Sc ×4 at 0.0000 0.0000 0.0000; neighbours 8 Ag at 2.83 Å, 6 Al at 3.26 Å
Al ×4 at 0.5000 0.0000 0.0000; neighbours 8 Ag at 2.83 Å, 6 Sc at 3.26 Å
Ag ×8 at 0.7500 0.2500 0.7500; neighbours 4 Sc at 2.83 Å, 4 Al at 2.83 Å, 6 Ag at 3.26 Å
Volume 69.5 Å³ per formula unit, formation energy -28 kcal/mol